## Relaxed crystal structures (calculated, machine-learned potential, ±5 kJ/mol per atom)

### Rb2Mo3TeO15
Space group P2_1/c (No. 14), 84 atoms in the conventional cell
Cell: a = 10.323 Å, b = 9.809 Å, c = 15.900 Å, β = 111.15 °
Rb ×4; neighbours 9 O at 2.91–3.26 Å
Rb ×4; neighbours 7 O at 2.79–3.59 Å
Te ×4; neighbours 4 O at 1.78–1.86 Å
Mo ×4; neighbours 5 O at 1.71–2.69 Å
Mo ×4; neighbours 6 O at 1.70–2.35 Å
Mo ×4; neighbours 6 O at 1.70–2.35 Å
O ×4; neighbours 1 Te at 1.83 Å, 1 Mo at 2.35 Å, 1 Rb at 3.00 Å
O ×4; neighbours 1 Te at 1.83 Å, 2 Mo at 2.30–2.69 Å, 1 Rb at 3.02 Å
O ×4; neighbours 1 Te at 1.86 Å, 2 Mo at 2.30–2.35 Å
O ×4; neighbours 2 Mo at 1.84–1.96 Å
O ×4; neighbours 2 Mo at 1.89 Å
O ×4; neighbours 2 Mo at 1.83–1.95 Å
O ×4; neighbours 1 Mo at 1.71 Å, 2 Rb at 2.89–3.19 Å
O ×4; neighbours 1 Mo at 1.71 Å, 2 Rb at 2.79–2.94 Å
O ×4; neighbours 1 Mo at 1.70 Å, 2 Rb at 2.90 Å
O ×4; neighbours 1 Mo at 1.71 Å, 2 Rb at 2.82–3.26 Å
O ×4; neighbours 1 Mo at 1.71 Å, 2 Rb at 2.98–3.01 Å
O ×4; neighbours 1 Mo at 1.70 Å, 1 Rb at 2.91 Å
O ×4; neighbours 1 O at 1.20 Å, 1 Rb at 3.06 Å
O ×4; neighbours 1 Te at 1.78 Å, 1 Rb at 2.80 Å
O ×4; neighbours 1 O at 1.20 Å, 1 Rb at 3.59 Å
Volume 375.4 Å³ per formula unit, formation energy −3367 kJ/mol

---

### Rb3Er
Space group Fm-3m (No. 225), 16 atoms in the conventional cell
Cell: a = 10.415 Å
Rb ×8; neighbours 10 Rb at 4.51–5.21 Å, 4 Er at 4.51 Å
Rb ×4; neighbours 8 Rb at 4.51 Å
Er ×4; neighbours 8 Rb at 4.51 Å
Volume 282.5 Å³ per formula unit, formation energy 215 kJ/mol
Same arrangement of atoms: Rb3Mo, K3Er, Rb3Sr, LiYb3

---

### Li7CoMn4O12
Space group P-1 (No. 2), 48 atoms in the conventional cell
Cell: a = 2.857 Å, b = 9.605 Å, c = 14.970 Å, α = 79.02 °, β = 89.45 °, γ = 88.59 °
Li ×2; neighbours 6 O at 2.00–2.26 Å
Li ×1; neighbours 6 O at 2.01–2.14 Å
Li ×1; neighbours 6 O at 2.03–2.14 Å
Li ×2; neighbours 6 O at 2.01–2.09 Å
Li ×2; neighbours 6 O at 1.95–2.34 Å
Li ×2; neighbours 6 O at 2.00–2.17 Å
Li ×2; neighbours 6 O at 2.00–2.26 Å
Li ×2; neighbours 6 O at 2.02–2.29 Å
Mn ×2; neighbours 6 O at 1.79–2.02 Å
Mn ×2; neighbours 6 O at 1.89–2.12 Å
Mn ×2; neighbours 6 O at 1.77–2.04 Å
Mn ×2; neighbours 6 O at 1.87–1.97 Å
Co ×1; neighbours 6 O at 1.94 Å
Co ×1; neighbours 6 O at 2.03–2.11 Å
O ×2; neighbours 3 Mn at 1.97 Å, 3 Li at 2.12–2.15 Å
O ×2; neighbours 3 Mn at 1.95–2.00 Å, 3 Li at 2.07–2.26 Å
O ×2; neighbours 3 Mn at 1.89–2.11 Å, 3 Li at 2.01–2.26 Å
O ×2; neighbours 3 Mn at 1.94–2.04 Å, 3 Li at 2.08–2.29 Å
O ×2; neighbours 2 Mn at 1.89–2.12 Å, 1 Co at 1.94 Å, 3 Li at 2.07–2.17 Å
O ×2; neighbours 2 Mn at 1.92 Å, 3 Li at 2.00–2.34 Å, 1 Co at 2.11 Å
O ×2; neighbours 2 Mn at 1.90 Å, 4 Li at 2.01–2.14 Å
O ×2; neighbours 2 Mn at 1.90 Å, 4 Li at 2.03–2.22 Å
O ×2; neighbours 2 Co at 1.94 Å, 1 Mn at 1.96 Å, 3 Li at 2.02–2.26 Å
O ×2; neighbours 1 Mn at 1.87 Å, 3 Li at 2.02–2.19 Å, 2 Co at 2.03–2.08 Å
O ×2; neighbours 1 Mn at 1.77 Å, 5 Li at 2.00–2.09 Å
O ×2; neighbours 1 Mn at 1.79 Å, 5 Li at 1.95–2.08 Å
Volume 201.6 Å³ per formula unit, formation energy −4823 kJ/mol

---

### KMg6WO8
Space group P4/mmm (No. 123), 16 atoms in the conventional cell
Cell: a = 4.376 Å, c = 8.690 Å
K ×1; neighbours 6 O at 2.19–2.40 Å
Mg ×1; neighbours 6 O at 1.94–2.19 Å
Mg ×1; neighbours 6 O at 2.17–2.19 Å
Mg ×4; neighbours 6 O at 2.08–2.26 Å
W ×1; neighbours 6 O at 2.18 Å
O ×2; neighbours 5 Mg at 1.94–2.19 Å, 1 K at 2.40 Å
O ×2; neighbours 5 Mg at 2.17–2.19 Å, 1 W at 2.18 Å
O ×2; neighbours 2 W at 2.19 Å, 2 K at 2.19 Å, 2 Mg at 2.26 Å
O ×2; neighbours 6 Mg at 2.08–2.19 Å
Volume 166.4 Å³ per formula unit, formation energy −3691 kJ/mol
Same arrangement of atoms: SrCaMg6O8, Mg6CdMnO8, SrMg6CrO8, Mg6CuVO8

---

## Relaxed crystal structures (±0.7 kcal/mol per atom)

### Sm3MoO7
Space group P2_12_12_1 (No. 19), 44 atoms in the conventional cell
Cell: a = 7.412 Å, b = 7.512 Å, c = 10.594 Å
Sm ×4 at 0.0265 0.5097 0.7434
Sm ×4 at 0.1935 0.7537 0.0166
Sm ×4 at 0.2115 0.7436 0.4655
Mo ×4 at 0.0030 0.9991 0.2496
O ×4 at 0.0022 0.2661 0.8816
O ×4 at 0.0428 0.2458 0.6175
O ×4 at 0.0789 0.7531 0.2388
O ×4 at 0.1273 0.0542 0.1032
O ×4 at 0.1760 0.4625 0.1228
O ×4 at 0.2105 0.0293 0.3670
O ×4 at 0.2184 0.4619 0.3712
Volume 147.5 Å³ per formula unit, formation energy -834 kcal/mol

### CsHoMo2O8
Space group Pccm (No. 49), 24 atoms in the conventional cell
Cell: a = 5.026 Å, b = 9.399 Å, c = 7.936 Å
Cs ×2 at 0.5000 0.0000 0.2500
Ho ×2 at 0.5000 0.5000 0.2500
Mo ×4 at 0.0247 0.6943 0.5000
O ×4 at 0.7520 0.5622 0.5000
O ×8 at 0.7593 0.6895 0.1771
O ×4 at 0.8839 0.8603 0.5000
Volume 187.4 Å³ per formula unit, formation energy -714 kcal/mol

### VCl2
Space group P-3m1 (No. 164), 3 atoms in the conventional cell
Cell: a = 3.595 Å, c = 5.751 Å
V ×1 at 0.0000 0.0000 0.0000
Cl ×2 at 0.6667 0.3333 0.7627
Volume 64.4 Å³ per formula unit, formation energy -111 kcal/mol

### MgEu2Se4
Space group I-42d (No. 122), 28 atoms in the conventional cell
Cell: a = 8.515 Å, c = 8.984 Å
Eu ×8 at 0.6254 0.7500 0.6250
Mg ×4 at 0.0000 0.0000 0.5000
Se ×16 at 0.5684 0.6950 0.3085
Volume 162.9 Å³ per formula unit, formation energy -266 kcal/mol

### AlAsO4
Space group P3_121 (No. 152), 18 atoms in the conventional cell
Cell: a = 5.005 Å, c = 11.198 Å
Al ×3 at 0.4562 0.0000 0.3333
As ×3 at 0.4547 0.0000 0.8333
O ×6 at 0.2877 0.4040 0.1206
O ×6 at 0.4064 0.3001 0.3855
Volume 81.0 Å³ per formula unit, formation energy -324 kcal/mol

### CoY3AlS7
Space group P6_3 (No. 173), 24 atoms in the conventional cell
Cell: a = 9.527 Å, c = 6.093 Å
Y ×6 at 0.1536 0.3776 0.7296
Al ×2 at 0.3333 0.6667 0.1552
Co ×2 at 0.0000 0.0000 0.5515
S ×6 at 0.1025 0.2390 0.3156
S ×6 at 0.4309 0.5206 0.0006
S ×2 at 0.3333 0.6667 0.5191
Volume 239.5 Å³ per formula unit, formation energy -519 kcal/mol